Relaxed crystal structures (computed, ±0.7 kcal/mol per atom)

### YP3O9
Space group P2_1/c (No. 14), 156 atoms in the conventional cell
Cell: a = 11.260 Å, b = 19.958 Å, c = 10.052 Å, β = 97.61 °
Y ×4 at 0.0020 0.8223 0.9714
Y ×4 at 0.4998 0.3463 0.5190
Y ×2 at 0.0000 0.0000 0.5000
Y ×2 at 0.5000 0.0000 0.5000
P ×4 at 0.7732 0.4487 0.5343
P ×4 at 0.3178 0.4596 0.6811
P ×4 at 0.8455 0.6258 0.1765
P ×4 at 0.7375 0.7270 0.9908
P ×4 at 0.6460 0.8821 0.3084
P ×4 at 0.8604 0.9332 0.1910
P ×4 at 0.1787 0.7922 0.3022
P ×4 at 0.6324 0.2222 0.3255
P ×4 at 0.7462 0.1117 0.4756
O ×4 at 0.8893 0.4132 0.5566
O ×4 at 0.6620 0.4096 0.5387
O ×4 at 0.3790 0.4872 0.8085
O ×4 at 0.3919 0.4301 0.5850
O ×4 at 0.8776 0.5746 0.0806
O ×4 at 0.9421 0.6673 0.2494
O ×4 at 0.8614 0.7401 0.9610
O ×4 at 0.6671 0.7855 0.0254
O ×4 at 0.6275 0.9319 0.4130
O ×4 at 0.5532 0.8802 0.1897
O ×4 at 0.8913 0.8951 0.0738
O ×4 at 0.9591 0.9582 0.2913
O ×4 at 0.2321 0.5151 0.6073
O ×4 at 0.2216 0.4055 0.7093
O ×4 at 0.7410 0.6727 0.1065
O ×4 at 0.6572 0.8086 0.3694
O ×4 at 0.7763 0.8885 0.2681
O ×4 at 0.7711 0.5074 0.6403
O ×4 at 0.0967 0.8069 0.1780
O ×4 at 0.1408 0.7425 0.3978
O ×4 at 0.5931 0.2581 0.4412
O ×4 at 0.5411 0.1850 0.2341
O ×4 at 0.8425 0.0666 0.4425
O ×4 at 0.6224 0.0855 0.4702
O ×4 at 0.3067 0.7735 0.2641
O ×4 at 0.7430 0.1747 0.3781
O ×4 at 0.2117 0.8603 0.3780
Volume 186.6 Å³ per formula unit, formation energy -857 kcal/mol

### YP5O14
Space group C2/c (No. 15), 160 atoms in the conventional cell
Cell: a = 12.839 Å, b = 12.718 Å, c = 12.376 Å, β = 91.28 °
Y ×4 at 0.0000 0.0303 0.7500
Y ×4 at 0.0000 0.5209 0.2500
P ×8 at 0.3181 0.3619 0.6086
P ×8 at 0.8219 0.7497 0.2401
P ×8 at 0.8529 0.4660 0.0014
P ×8 at 0.0246 0.8478 0.5326
P ×8 at 0.8508 0.6681 0.8977
O ×8 at 0.8845 0.6563 0.2171
O ×8 at 0.9134 0.2612 0.4795
O ×8 at 0.1302 0.8512 0.2322
O ×8 at 0.9392 0.0983 0.3678
O ×8 at 0.0770 0.5653 0.0859
O ×8 at 0.2585 0.2714 0.6641
O ×8 at 0.2441 0.7377 0.6361
O ×8 at 0.8855 0.5371 0.6152
O ×8 at 0.0243 0.8987 0.4265
O ×8 at 0.9091 0.8007 0.5553
O ×8 at 0.6525 0.5498 0.3219
O ×8 at 0.9109 0.6287 0.8079
O ×8 at 0.7489 0.3958 0.9926
O ×8 at 0.8048 0.4183 0.4728
Volume 252.5 Å³ per formula unit, formation energy -1234 kcal/mol

### YPO4
Space group I4_1/amd (No. 141), 24 atoms in the conventional cell, origin choice 2
Cell: a = 6.869 Å, c = 6.000 Å
Y ×4 at 0.5000 0.7500 0.8750
P ×4 at 0.5000 0.2500 0.6250
O ×16 at 0.5000 0.5752 0.2154
Volume 70.8 Å³ per formula unit, formation energy -476 kcal/mol

### ZnYPO
Space group R-3m (No. 166), 24 atoms in the conventional cell
Cell: a = 3.871 Å, c = 30.183 Å
Y ×6 at 0.0000 0.0000 0.6204
Zn ×6 at 0.3333 0.6667 0.4705
P ×6 at 0.6667 0.3333 0.4448
O ×6 at 0.3333 0.6667 0.3613
Volume 65.3 Å³ per formula unit, formation energy -196 kcal/mol